## Crystal structures of NdEr3 (computed, machine-learned potential, ±0.6 kcal/mol)

1) P6_3/mmc, 123.8 Å³ per formula unit, relative energy 0.0 kcal/mol; a = 7.116 Å, c = 5.648 Å
   Nd (0.333, 0.667, 0.750): 12 Er at 3.50–3.56 Å, 6 Nd at 4.99 Å
   Er (0.165, 0.331, 0.250): 8 Er at 3.48–3.58 Å, 4 Nd at 3.50–3.56 Å
2) Pm-3m, 122.7 Å³ per formula unit, relative energy 2.2 kcal/mol; a = 4.969 Å
   Nd (0.500, 0.500, 0.500): 12 Er at 3.51 Å, 6 Nd at 4.97 Å
   Er (0.500, 0.000, 0.000): 4 Nd at 3.51 Å, 8 Er at 3.51 Å